# Crystal structures (calculated, machine-learned potential, ±0.03 eV per atom)

Ba2CaI6
Space group Pbcn (No. 60), 36 atoms in the conventional cell
Cell: a = 23.801 Å, b = 8.161 Å, c = 8.153 Å
Ba ×8; neighbours 8 I at 3.44–3.70 Å
Ca ×4; neighbours 6 I at 3.05–3.19 Å
I ×8; neighbours 2 Ca at 3.15–3.19 Å, 2 Ba at 3.58–3.70 Å
I ×8; neighbours 1 Ca at 3.05 Å, 2 Ba at 3.44–3.54 Å
I ×8; neighbours 4 Ba at 3.48–3.60 Å
Volume 395.9 Å³ per formula unit, formation energy -17.89 eV per formula unit

CuAl2O4
Space group P1 (No. 1), 70 atoms in the conventional cell
Cell: a = 5.599 Å, b = 5.701 Å, c = 23.316 Å, α = 86.52 °, β = 85.92 °, γ = 61.19 °
Al: neighbours 4 to 6 O at 1.78–2.07 Å
Cu: neighbours 4 to 6 O at 1.86–2.24 Å
O: neighbours 2 to 4 Al at 1.78–2.07 Å, 0 to 2 Cu at 1.86–2.24 Å
Volume 65.0 Å³ per formula unit, formation energy -18.62 eV per formula unit

Na4MgTi2Ge2O10
Space group P-4m2 (No. 115), 19 atoms in the conventional cell
Cell: a = 6.774 Å, c = 5.429 Å
Na ×4; neighbours 6 O at 2.21–2.95 Å
Mg ×1; neighbours 4 O at 1.97 Å
Ti ×2; neighbours 5 O at 1.70–2.03 Å
Ge ×1; neighbours 4 O at 2.18 Å
Ge ×1; neighbours 4 O at 1.75 Å
O ×4; neighbours 1 Ge at 1.75 Å, 1 Ti at 2.03 Å, 2 Na at 2.21 Å
O ×4; neighbours 1 Mg at 1.97 Å, 1 Ti at 2.00 Å, 1 Ge at 2.18 Å, 2 Na at 2.29 Å
O ×2; neighbours 1 Ti at 1.70 Å, 4 Na at 2.95 Å
Volume 249.1 Å³ per formula unit, formation energy -43.10 eV per formula unit

Li7Ti12O24
Space group P1 (No. 1), 43 atoms in the conventional cell
Cell: a = 3.959 Å, b = 3.960 Å, c = 26.084 Å, α = 90.05 °, β = 90.00 °, γ = 90.00 °
Li ×1; neighbours 6 O at 1.98–2.48 Å
Li ×1; neighbours 6 O at 1.98–2.33 Å
Li ×1; neighbours 5 O at 1.98–2.10 Å
Li ×1; neighbours 5 O at 1.98–2.06 Å
Li ×1; neighbours 6 O at 1.98–2.38 Å
Li ×1; neighbours 5 O at 1.98–2.04 Å
Li ×1; neighbours 6 O at 1.98–2.37 Å
Ti ×1; neighbours 6 O at 1.98–2.12 Å, 2 Ti at 2.81 Å
Ti ×1; neighbours 6 O at 1.98–2.11 Å, 2 Ti at 2.83 Å
Ti ×1; neighbours 6 O at 1.94–2.13 Å, 2 Ti at 2.80 Å
Ti ×1; neighbours 6 O at 1.96–2.00 Å
Ti ×1; neighbours 6 O at 1.98–2.06 Å, 4 Ti at 2.81–2.83 Å
Ti ×1; neighbours 6 O at 1.96–2.13 Å, 2 Ti at 2.78 Å
Ti ×1; neighbours 6 O at 1.80–2.19 Å
Ti ×1; neighbours 6 O at 1.98–2.08 Å, 4 Ti at 2.82 Å
Ti ×1; neighbours 6 O at 1.98–2.04 Å, 2 Ti at 2.78 Å
Ti ×1; neighbours 6 O at 1.86–2.13 Å, 2 Ti at 2.80 Å
Ti ×1; neighbours 6 O at 1.96–2.14 Å, 2 Ti at 2.82 Å
Ti ×1; neighbours 6 O at 1.98–2.11 Å, 2 Ti at 2.83 Å
O ×1; neighbours 3 Li at 1.98–2.10 Å, 3 Ti at 1.98–2.06 Å
O ×1; neighbours 2 Li at 1.98 Å, 3 Ti at 1.99–2.12 Å
O ×1; neighbours 3 Ti at 1.98–2.02 Å, 2 Li at 2.00 Å
O ×1; neighbours 3 Ti at 1.98 Å, 1 Li at 2.12 Å
O ×1; neighbours 2 Li at 1.99 Å, 3 Ti at 2.01–2.13 Å
O ×1; neighbours 3 Ti at 1.98–2.02 Å, 3 Li at 1.98–2.33 Å
O ×1; neighbours 2 Li at 1.98 Å, 3 Ti at 1.99–2.04 Å
O ×1; neighbours 3 Ti at 1.96–2.00 Å
O ×1; neighbours 2 Li at 1.98 Å, 3 Ti at 1.98–2.03 Å
O ×1; neighbours 3 Ti at 1.98 Å, 1 Li at 2.10 Å
O ×1; neighbours 2 Li at 1.98 Å, 3 Ti at 2.01–2.14 Å
O ×1; neighbours 3 Ti at 1.96–1.98 Å, 1 Li at 2.03 Å
O ×1; neighbours 3 Ti at 1.98–2.00 Å, 2 Li at 2.02–2.06 Å
O ×1; neighbours 3 Ti at 1.80–2.19 Å
O ×1; neighbours 3 Ti at 1.98 Å, 1 Li at 2.09 Å
O ×1; neighbours 3 Li at 1.98–2.04 Å, 3 Ti at 1.98–2.08 Å
O ×1; neighbours 3 Ti at 1.98–2.01 Å, 3 Li at 2.00–2.38 Å
O ×1; neighbours 3 Ti at 1.98–2.01 Å
O ×1; neighbours 3 Ti at 1.94–1.99 Å, 1 Li at 2.08 Å
O ×1; neighbours 2 Li at 1.98 Å, 3 Ti at 2.00–2.03 Å
O ×1; neighbours 3 Ti at 1.96–1.98 Å, 1 Li at 2.37 Å
O ×1; neighbours 2 Li at 2.00 Å, 3 Ti at 2.01–2.13 Å
O ×1; neighbours 3 Ti at 1.86–2.13 Å, 1 Li at 2.48 Å
O ×1; neighbours 3 Ti at 1.98–2.01 Å, 2 Li at 2.00 Å
Volume 408.9 Å³ per formula unit, formation energy -129.25 eV per formula unit